# Relaxed crystal structures (computed, from a machine-learned potential, ±1.2 kcal/mol per atom)

### MgMn8O8F8
Space group P1 (No. 1), 25 atoms in the conventional cell
Cell: a = 4.724 Å, b = 4.855 Å, c = 12.165 Å, α = 86.63 °, β = 89.07 °, γ = 87.43 °
Mg ×1; neighbours 3 F at 1.88–1.97 Å, 3 O at 1.93–2.12 Å
Mn ×1; neighbours 3 F at 2.05–2.29 Å, 3 O at 2.09 Å
Mn ×1; neighbours 3 O at 1.88–2.01 Å, 3 F at 2.12–2.15 Å
Mn ×1; neighbours 3 O at 1.83–2.11 Å, 3 F at 1.97–2.17 Å
Mn ×1; neighbours 3 O at 2.04–2.12 Å, 3 F at 2.09–2.37 Å
Mn ×1; neighbours 3 O at 1.85–1.99 Å, 3 F at 2.02–2.47 Å
Mn ×1; neighbours 3 O at 1.88–2.01 Å, 3 F at 1.98–2.38 Å
Mn ×1; neighbours 3 O at 1.88–1.94 Å, 3 F at 2.10–2.17 Å
Mn ×1; neighbours 3 O at 1.85–1.90 Å, 3 F at 2.06–2.14 Å
O ×1; neighbours 3 Mn at 1.89–1.94 Å
O ×1; neighbours 3 Mn at 1.83–2.04 Å
O ×1; neighbours 3 Mn at 1.85–2.10 Å, 1 Mg at 1.93 Å
O ×1; neighbours 3 Mn at 1.89–2.01 Å
O ×1; neighbours 3 Mn at 1.90–2.12 Å, 1 Mg at 2.09 Å
O ×1; neighbours 3 Mn at 1.89–2.09 Å, 1 Mg at 2.12 Å
O ×1; neighbours 3 Mn at 1.85–2.11 Å
O ×1; neighbours 3 Mn at 1.88–2.09 Å
F ×1; neighbours 3 Mn at 1.98–2.15 Å
F ×1; neighbours 1 Mg at 1.97 Å, 3 Mn at 2.06–2.38 Å
F ×1; neighbours 3 Mn at 2.10–2.17 Å
F ×1; neighbours 3 Mn at 2.13–2.18 Å
F ×1; neighbours 1 Mg at 1.97 Å, 3 Mn at 2.14–2.47 Å
F ×1; neighbours 3 Mn at 1.97–2.12 Å
F ×1; neighbours 3 Mn at 2.02–2.12 Å
F ×1; neighbours 1 Mg at 1.88 Å, 3 Mn at 2.07–2.37 Å
Volume 278.2 Å³ per formula unit, formation energy -1361 kcal/mol

---

### Sc3Bi
Space group P6_3/mmc (No. 194), 8 atoms in the conventional cell
Cell: a = 6.415 Å, c = 5.158 Å
Sc ×6; neighbours 8 Sc at 3.17–3.22 Å, 4 Bi at 3.18–3.21 Å
Bi ×2; neighbours 12 Sc at 3.18–3.21 Å
Volume 91.9 Å³ per formula unit, formation energy -33 kcal/mol
Same arrangement of atoms: Pm3Y, K3Sr, MgOs3, Eu3Ho

---

### Tm2Te3
Space group Fddd (No. 70), 80 atoms in the conventional cell
Cell: a = 8.569 Å, b = 12.078 Å, c = 25.638 Å
Tm ×16; neighbours 6 Te at 3.03 Å, 8 Tm at 4.26–4.31 Å
Tm ×16; neighbours 6 Te at 3.01–3.03 Å, 7 Tm at 4.26–4.31 Å
Te ×16; neighbours 4 Tm at 3.02 Å
Te ×32; neighbours 4 Tm at 3.01–3.03 Å
Volume 165.8 Å³ per formula unit, formation energy -187 kcal/mol

# Relaxed crystal structures (±5 kJ/mol per atom)

### Er9Al5S21
Space group R3 (No. 146), 210 atoms in the conventional cell
Cell: a = 16.499 Å, c = 18.042 Å
Er ×9 at 0.4632 0.3032 0.4217
Er ×9 at 0.7955 0.9743 0.7513
Er ×9 at 0.8047 0.9781 0.4276
Er ×9 at 0.2013 0.0253 0.5908
Er ×9 at 0.2044 0.0260 0.2503
Er ×9 at 0.5314 0.6934 0.5929
Al ×9 at 0.6661 0.0028 0.6143
Al ×9 at 0.6682 0.6711 0.4476
Al ×3 at 0.0000 0.0000 0.1394
Al ×3 at 0.0000 0.0000 0.8238
Al ×3 at 0.0000 0.0000 0.3228
Al ×3 at 0.0000 0.0000 0.6407
S ×9 at 0.6678 0.0021 0.4916
S ×9 at 0.6664 0.6675 0.6584
S ×9 at 0.7941 0.1165 0.6687
S ×9 at 0.8004 0.1145 0.3319
S ×9 at 0.1304 0.7733 0.6665
S ×9 at 0.5361 0.5604 0.4994
S ×9 at 0.2001 0.8858 0.5021
S ×9 at 0.8718 0.2168 0.4989
S ×9 at 0.8702 0.9861 0.5727
S ×9 at 0.8792 0.9877 0.2260
S ×9 at 0.2072 0.6551 0.5544
S ×9 at 0.1206 0.0123 0.7273
S ×9 at 0.1253 0.0098 0.3871
S ×9 at 0.7975 0.3491 0.4048
Volume 708.9 Å³ per formula unit, formation energy -6869 kJ/mol
Same arrangement of atoms: Y9Al5S21, Dy9Al5S21

### MnPd2Hg
Space group P4/mmm (No. 123), 4 atoms in the conventional cell
Cell: a = 4.158 Å, c = 3.669 Å
Mn ×1 at 0.5000 0.5000 0.5000
Hg ×1 at 0.0000 0.0000 0.5000
Pd ×2 at 0.0000 0.5000 0.0000
Volume 63.4 Å³ per formula unit, formation energy -169 kJ/mol

### Zn9Fe21O40
Space group P1 (No. 1), 70 atoms in the conventional cell
Cell: a = 5.923 Å, b = 5.926 Å, c = 24.430 Å, α = 83.11 °, β = 89.97 °, γ = 60.03 °
Zn: neighbours 6 O at 2.03–2.16 Å
Fe: neighbours 4 to 6 O at 1.85–2.17 Å
O: neighbours 2 to 4 Fe at 1.85–2.17 Å, 0 to 2 Zn at 2.03–2.16 Å
Volume 735.7 Å³ per formula unit, formation energy -11562 kJ/mol

### BaFe12O19
Space group P6_3mc (No. 186), 64 atoms in the conventional cell
Cell: a = 5.870 Å, c = 22.976 Å
Ba ×2 at 0.3333 0.6667 0.7500
Fe ×6 at 0.8318 0.6637 0.1084
Fe ×6 at 0.1678 0.3356 0.8908
Fe ×2 at 0.6667 0.3333 0.8094
Fe ×2 at 0.3333 0.6667 0.1900
Fe ×2 at 0.6667 0.3333 0.9721
Fe ×2 at 0.3333 0.6667 0.0272
Fe ×2 at 0.0000 0.0000 0.9997
Fe ×2 at 0.0000 0.0000 0.7475
O ×2 at 0.0000 0.0000 0.8479
O ×2 at 0.0000 0.0000 0.1522
O ×6 at 0.4969 0.9939 0.8501
O ×6 at 0.5032 0.0065 0.1493
O ×6 at 0.8442 0.6883 0.9472
O ×6 at 0.1557 0.3115 0.0525
O ×6 at 0.8178 0.6355 0.7496
O ×2 at 0.6667 0.3333 0.0543
O ×2 at 0.3333 0.6667 0.9452
Volume 342.8 Å³ per formula unit, formation energy -5665 kJ/mol